Crystal structures (calculated, ±1.5 kcal/mol per atom)

Ti5RhSb2
Space group C2/c (No. 15), 32 atoms in the conventional cell
Cell: a = 11.530 Å, b = 10.405 Å, c = 5.213 Å, β = 115.66 °
Ti ×8 at 0.4264 0.2857 0.9260
Ti ×8 at 0.2094 0.9256 0.2244
Ti ×4 at 0.5000 0.0036 0.7500
Sb ×8 at 0.3355 0.8383 0.8379
Rh ×4 at 0.5000 0.4872 0.7500
Volume 140.9 Å³ per formula unit, formation energy -108 kcal/mol

---

TiRhSb
Space group F-43m (No. 216), 12 atoms in the conventional cell
Cell: a = 6.152 Å
Ti ×4 at 0.0000 0.0000 0.0000
Sb ×4 at 0.7500 0.7500 0.7500
Rh ×4 at 0.7500 0.2500 0.7500
Volume 58.2 Å³ per formula unit, formation energy -18 kcal/mol

---

URhSb
Space group F-43m (No. 216), 12 atoms in the conventional cell
Cell: a = 6.502 Å
U ×4 at 0.7500 0.7500 0.2500
Sb ×4 at 0.7500 0.2500 0.2500
Rh ×4 at 0.5000 0.5000 0.5000
Volume 68.7 Å³ per formula unit, formation energy -54 kcal/mol

---

VRhSb
Space group F-43m (No. 216), 12 atoms in the conventional cell
Cell: a = 6.021 Å
V ×4 at 0.2500 0.2500 0.2500
Sb ×4 at 0.7500 0.2500 0.2500
Rh ×4 at 0.0000 0.0000 0.5000
Volume 54.6 Å³ per formula unit, formation energy -26 kcal/mol

---

YRh2Sb
Space group P4/mmm (No. 123), 4 atoms in the conventional cell
Cell: a = 4.392 Å, c = 3.708 Å
Y ×1 at 0.0000 0.0000 0.5000
Sb ×1 at 0.5000 0.5000 0.5000
Rh ×2 at 0.5000 0.0000 0.0000
Volume 71.5 Å³ per formula unit, formation energy -70 kcal/mol

---

ZrRhSb
Space group F-43m (No. 216), 12 atoms in the conventional cell
Cell: a = 6.443 Å
Zr ×4 at 0.2500 0.7500 0.7500
Sb ×4 at 0.0000 0.0000 0.0000
Rh ×4 at 0.5000 0.0000 0.0000
Volume 66.9 Å³ per formula unit, formation energy -14 kcal/mol

---

Sc5Rh4Si10
Space group P4/mbm (No. 127), 38 atoms in the conventional cell
Cell: a = 12.276 Å, c = 4.037 Å
Sc ×2 at 0.5000 0.5000 0.0000
Sc ×4 at 0.6740 0.1740 0.5000
Sc ×4 at 0.8865 0.3865 0.5000
Si ×4 at 0.5660 0.0660 0.0000
Si ×8 at 0.6637 0.7003 0.0000
Si ×8 at 0.6538 0.5037 0.5000
Rh ×8 at 0.7459 0.5201 0.0000
Volume 304.2 Å³ per formula unit, formation energy -361 kcal/mol

---

Sc2TcRh
Space group Fm-3m (No. 225), 16 atoms in the conventional cell
Cell: a = 6.418 Å
Sc ×8 at 0.2500 0.7500 0.2500
Tc ×4 at 0.0000 0.5000 0.5000
Rh ×4 at 0.0000 0.0000 0.5000
Volume 66.1 Å³ per formula unit, formation energy -47 kcal/mol